# Lowest-energy products of mixtures of solids, 0 K (computed)

InI3 + SrI2: no products of lower energy found
CdF2 + Ir: no products of lower energy found
CoS + Be ⟶ Co + BeS   -42 ± 2 kcal/mol
H2O + Pd: no products of lower energy found


ThF4 + 2 Sr = Th + 2 SrF2   −349 ± 13 kJ/mol
3 ReS2 + 4 Sm = 3 Re + 2 Sm2S3   −1772 ± 40 kJ/mol


Y2O3 + Np2O5: no products of lower energy found
2 PaCl5 + Fe ⟶ FeCl2 + 2 PaCl4   -26 ± 6 kcal/mol


12 TcS2 + 5 Cs2S = Cs2S3 + 2 Cs4Tc6S13   -4.85 ± 0.9 eV
Yb2O3 + As2O5: no products of lower energy found
ZnS + PtS2: no products of lower energy found
Pr2S3 + Bi: no products of lower energy found
Na2Se + Np: no products of lower energy found
EuCl3 + TiCl4: no products of lower energy found
PdCl2 + Zn = Pd + ZnCl2   -2.48 ± 0.08 eV
Ac2S3 + 3 Sc = 2 Ac + 3 ScS   -0.08 ± 0.7 eV


4 PbBr2 + 3 Nb -> 4 Pb + Nb3Br8
Formation energies (kcal/mol): PbBr2 -63.3; Nb 0.0; Pb 0.0; Nb3Br8 -275.2.
ΔE = 4×(0.0) + 1×(-275.2) − 4×(-63.3) − 3×(0.0) ≈ -22 ± 7 kcal/mol

CeCl3 + Sn: no products of lower energy found


3 ThS2 + 4 Sm ⟶ Th + 4 SmS + 2 ThS   -641 ± 110 kJ/mol
TbN + Ta: no products of lower energy found